Relaxed crystal structures (calculated, from a machine-learned potential, ±0.03 eV per atom)

### NaInI4O12
Space group P2_1/c (No. 14), 36 atoms in the conventional cell
Cell: a = 7.230 Å, b = 4.921 Å, c = 15.428 Å, β = 101.34 °
Na ×2 at 0.5000 0.0000 0.5000; neighbours 6 O at 2.25–2.45 Å
In ×2 at 0.0000 0.0000 0.5000; neighbours 6 O at 2.12–2.18 Å
I ×4 at 0.3323 0.4170 0.6630; neighbours 3 O at 1.81–1.83 Å
I ×4 at 0.8181 0.4887 0.6390; neighbours 3 O at 1.78–1.84 Å
O ×4 at 0.2547 0.1756 0.5727; neighbours 1 I at 1.83 Å, 1 In at 2.14 Å, 1 Na at 2.44 Å
O ×4 at 0.1712 0.3112 0.7324; neighbours 1 I at 1.81 Å
O ×4 at 0.5474 0.2352 0.7070; neighbours 1 I at 1.81 Å
O ×4 at 0.7998 0.2403 0.5488; neighbours 1 I at 1.84 Å, 1 In at 2.12 Å, 1 Na at 2.45 Å
O ×4 at 0.9967 0.7076 0.6056; neighbours 1 I at 1.83 Å, 1 In at 2.18 Å
O ×4 at 0.6041 0.6592 0.5938; neighbours 1 I at 1.78 Å, 1 Na at 2.25 Å
Volume 269.1 Å³ per formula unit, formation energy −13.70 eV per formula unit

### InI3O9
Space group P6_3 (No. 173), 26 atoms in the conventional cell
Cell: a = 9.533 Å, c = 5.203 Å
In ×2 at 0.3333 0.6667 0.1939; neighbours 6 O at 2.13 Å
I ×6 at 0.0197 0.3356 0.8287; neighbours 3 O at 1.77–1.84 Å
O ×6 at 0.8305 0.0601 0.5712; neighbours 1 I at 1.77 Å
O ×6 at 0.5330 0.8176 0.4365; neighbours 1 I at 1.82 Å, 1 In at 2.13 Å
O ×6 at 0.4214 0.8807 0.9652; neighbours 1 I at 1.84 Å, 1 In at 2.14 Å
Volume 204.8 Å³ per formula unit, formation energy −8.25 eV per formula unit

### Rb2InI6O18
Space group P1 (No. 1), 27 atoms in the conventional cell
Cell: a = 7.632 Å, b = 7.660 Å, c = 7.696 Å, α = 97.52 °, β = 98.74 °, γ = 97.58 °
Rb ×1 at 0.1717 0.1616 0.6701; neighbours 12 O at 2.86–3.71 Å
Rb ×1 at 0.8387 0.8444 0.3437; neighbours 12 O at 2.90–3.55 Å
In ×1 at 0.5071 0.5067 0.0001; neighbours 6 O at 2.11–2.15 Å
I ×1 at 0.1198 0.6981 0.8356; neighbours 3 O at 1.79–1.82 Å
I ×1 at 0.8953 0.3126 0.1809; neighbours 5 O at 1.78–2.43 Å
I ×1 at 0.2996 0.6480 0.3842; neighbours 3 O at 1.79–1.89 Å
I ×1 at 0.7047 0.3379 0.6287; neighbours 3 O at 1.79–1.82 Å
I ×1 at 0.3351 0.1270 0.1980; neighbours 3 O at 1.81 Å
I ×1 at 0.6606 0.8870 0.7984; neighbours 3 O at 1.78–1.83 Å
O ×1 at 0.2790 0.5408 0.8232; neighbours 1 I at 1.82 Å, 1 In at 2.11 Å, 1 Rb at 2.95 Å
O ×1 at 0.7391 0.4731 0.1830; neighbours 1 I at 1.82 Å, 1 In at 2.15 Å, 1 Rb at 2.90 Å
O ×1 at 0.2864 0.8973 0.8933; neighbours 1 I at 1.81 Å, 1 Rb at 2.96 Å
O ×1 at 0.7243 0.1154 0.1148; neighbours 1 I at 1.82 Å, 1 Rb at 3.02 Å
O ×1 at 0.0595 0.6821 0.5995; neighbours 1 I at 1.79 Å, 2 Rb at 2.91–3.61 Å
O ×1 at 0.9507 0.3160 0.4143; neighbours 1 I at 1.78 Å, 2 Rb at 2.87–3.55 Å
O ×1 at 0.2656 0.8755 0.4024; neighbours 1 I at 1.79 Å, 2 Rb at 3.04–3.19 Å
O ×1 at 0.6774 0.1020 0.5573; neighbours 1 I at 1.79 Å, 2 Rb at 2.92–3.69 Å
O ×1 at 0.4570 0.6681 0.2303; neighbours 1 I at 1.82 Å, 1 In at 2.14 Å, 1 Rb at 2.99 Å
O ×1 at 0.5424 0.3261 0.7788; neighbours 1 I at 1.82 Å, 1 In at 2.12 Å, 1 Rb at 2.89 Å
O ×1 at 0.1009 0.5581 0.2014; neighbours 2 I at 1.89–2.26 Å, 1 Rb at 3.35 Å
O ×1 at 0.9020 0.3787 0.8006; neighbours 1 I at 1.81 Å, 1 Rb at 3.02 Å
O ×1 at 0.0927 0.0886 0.1761; neighbours 2 I at 1.81–2.43 Å, 2 Rb at 3.06–3.71 Å
O ×1 at 0.8959 0.9313 0.7975; neighbours 1 I at 1.78 Å, 2 Rb at 2.93–3.42 Å
O ×1 at 0.3898 0.2966 0.3926; neighbours 1 I at 1.81 Å, 1 Rb at 3.10 Å
O ×1 at 0.5874 0.7198 0.6013; neighbours 1 I at 1.82 Å, 1 Rb at 3.11 Å
O ×1 at 0.3383 0.2749 0.0334; neighbours 1 I at 1.81 Å, 1 In at 2.12 Å, 1 Rb at 2.86 Å
O ×1 at 0.6790 0.7323 0.9606; neighbours 1 I at 1.83 Å, 1 In at 2.11 Å, 1 Rb at 2.98 Å
Volume 435.5 Å³ per formula unit, formation energy −18.91 eV per formula unit

### RbInI4
Space group R3c (No. 161), 108 atoms in the conventional cell
Cell: a = 23.980 Å, c = 9.718 Å
Rb ×18 at 0.4621 0.3419 0.2265; neighbours 8 I at 3.62–4.11 Å
In ×18 at 0.2001 0.0123 0.8725; neighbours 4 I at 2.70–2.73 Å
I ×18 at 0.1150 0.0375 0.0005; neighbours 1 In at 2.70 Å, 1 Rb at 3.64 Å
I ×18 at 0.2724 0.9926 0.0615; neighbours 1 In at 2.73 Å, 2 Rb at 3.62–3.70 Å
I ×18 at 0.2876 0.1137 0.7199; neighbours 1 In at 2.72 Å, 3 Rb at 3.83–4.11 Å
I ×18 at 0.1352 0.9110 0.6994; neighbours 1 In at 2.72 Å, 2 Rb at 3.67–3.74 Å
Volume 268.9 Å³ per formula unit, formation energy −6.12 eV per formula unit

### In3SnI5
Space group P2_1/c (No. 14), 36 atoms in the conventional cell
Cell: a = 8.834 Å, b = 8.775 Å, c = 18.611 Å, β = 113.87 °
In ×4 at 0.5722 0.2064 0.5293; neighbours 8 I at 3.39–3.86 Å
In ×4 at 0.3908 0.3105 0.7499; neighbours 8 I at 3.36–3.83 Å
In ×4 at 0.1131 0.4637 0.2502; neighbours 8 I at 3.33–3.83 Å
Sn ×4 at 0.1041 0.6802 0.5831; neighbours 6 I at 3.03–3.36 Å
I ×4 at 0.2612 0.6689 0.7610; neighbours 1 Sn at 3.03 Å, 5 In at 3.38–3.59 Å
I ×4 at 0.7079 0.0200 0.3966; neighbours 1 Sn at 3.05 Å, 5 In at 3.36–3.84 Å
I ×4 at 0.8143 0.6643 0.1133; neighbours 1 Sn at 3.15 Å, 5 In at 3.33–3.86 Å
I ×4 at 0.0320 0.6553 0.3919; neighbours 2 Sn at 3.28–3.36 Å, 4 In at 3.42–3.64 Å
I ×4 at 0.4362 0.9875 0.1005; neighbours 1 Sn at 3.18 Å, 5 In at 3.42–3.83 Å
Volume 329.8 Å³ per formula unit, formation energy −4.65 eV per formula unit

### InSn2I5
Space group I4/mcm (No. 140), 32 atoms in the conventional cell
Cell: a = 8.675 Å, c = 15.055 Å
In ×4 at 0.0000 0.0000 0.2500; neighbours 10 I at 3.65–3.76 Å
Sn ×8 at 0.6700 0.1700 0.5000; neighbours 8 I at 3.00–3.56 Å
I ×4 at 0.5000 0.5000 0.5000; neighbours 4 Sn at 3.22 Å, 2 In at 3.76 Å
I ×16 at 0.1584 0.6584 0.3585; neighbours 3 Sn at 3.00–3.56 Å, 2 In at 3.65 Å
Volume 283.2 Å³ per formula unit, formation energy −4.19 eV per formula unit

---

### IrI
Space group P6_3mc (No. 186), 4 atoms in the conventional cell
Cell: a = 3.829 Å, c = 7.760 Å
Ir ×2 at 0.3333 0.6667 0.3528; neighbours 4 I at 2.57 Å
I ×2 at 0.3333 0.6667 0.0222; neighbours 4 Ir at 2.57 Å
Volume 49.3 Å³ per formula unit, formation energy 2.26 eV per formula unit
Same arrangement of atoms: DySe

### IrI3
Space group C2/m (No. 12), 16 atoms in the conventional cell
Cell: a = 6.775 Å, b = 11.730 Å, c = 6.779 Å, β = 108.26 °
Ir ×4 at 0.5000 0.6666 0.0000; neighbours 6 I at 2.66 Å
I ×8 at 0.7478 0.8244 0.2311; neighbours 2 Ir at 2.66 Å
I ×4 at 0.2209 0.0000 0.2337; neighbours 2 Ir at 2.66 Å
Volume 127.9 Å³ per formula unit, formation energy -0.72 eV per formula unit

### Tb6IrI10
Space group P-1 (No. 2), 17 atoms in the conventional cell
Cell: a = 7.569 Å, b = 9.530 Å, c = 9.544 Å, α = 107.69 °, β = 97.10 °, γ = 105.24 °
Tb ×2 at 0.3590 0.1293 0.1687; neighbours 5 I at 3.02–3.25 Å
Tb ×2 at 0.9730 0.2911 0.0880; neighbours 5 I at 3.03–3.23 Å
Tb ×2 at 0.8853 0.9612 0.2464; neighbours 5 I at 3.09–3.23 Å
Ir ×1 at 0.0000 0.0000 0.0000
I ×2 at 0.3671 0.4639 0.2780; neighbours 2 Tb at 3.02 Å
I ×2 at 0.7913 0.2694 0.3600; neighbours 3 Tb at 3.11–3.25 Å
I ×2 at 0.5492 0.1898 0.9050; neighbours 4 Tb at 3.17–3.20 Å
I ×2 at 0.7281 0.9099 0.5329; neighbours 3 Tb at 3.09–3.23 Å
I ×2 at 0.9104 0.6271 0.1858; neighbours 3 Tb at 3.11–3.23 Å
Volume 617.1 Å³ per formula unit, formation energy -24.48 eV per formula unit

### IrTe8I5
Space group P-1 (No. 2), 28 atoms in the conventional cell
Cell: a = 9.635 Å, b = 10.036 Å, c = 11.196 Å, α = 101.89 °, β = 113.07 °, γ = 92.53 °
Te ×2 at 0.4186 0.6771 0.0148; neighbours 1 Ir at 2.66 Å, 1 Te at 2.91 Å, 1 I at 3.07 Å
Te ×2 at 0.5422 0.8483 0.2755; neighbours 2 Te at 2.84–3.03 Å, 1 I at 3.20 Å
Te ×2 at 0.7177 0.7221 0.0118; neighbours 3 Te at 2.79–2.95 Å
Te ×2 at 0.8050 0.9364 0.2414; neighbours 1 Ir at 2.67 Å, 3 Te at 2.79–3.28 Å
Te ×2 at 0.4284 0.0644 0.1202; neighbours 2 Ir at 2.68 Å, 2 Te at 2.95–3.03 Å
Te ×2 at 0.1964 0.6846 0.6552; neighbours 4 I at 2.85–3.13 Å
Te ×2 at 0.0414 0.8202 0.9125; neighbours 1 Ir at 2.68 Å, 2 Te at 2.80–2.82 Å
Te ×2 at 0.1090 0.9638 0.1781; neighbours 3 Te at 2.80–3.28 Å
Ir ×2 at 0.3040 0.8707 0.8887; neighbours 5 Te at 2.66–2.69 Å
I ×2 at 0.3013 0.8691 0.5038; neighbours 2 Te at 3.13–3.20 Å
I ×2 at 0.4692 0.5526 0.6938; neighbours 1 Te at 2.92 Å
I ×2 at 0.0698 0.4718 0.7316; neighbours 1 Te at 2.85 Å
I ×2 at 0.8819 0.7769 0.5668; neighbours 1 Te at 3.05 Å
I ×2 at 0.1888 0.6254 0.1341; neighbours 1 Te at 3.07 Å
Volume 482.6 Å³ per formula unit, formation energy -2.05 eV per formula unit